## Relaxed crystal structures (computed, ±1.2 kcal/mol per atom)

### HoCo2
Space group Fd-3m (No. 227), 24 atoms in the conventional cell, origin choice 2
Cell: a = 7.154 Å
Ho ×8 at 0.8750 0.3750 0.8750; neighbours 12 Co at 2.97 Å, 4 Ho at 3.10 Å
Co ×16 at 0.2500 0.5000 0.7500; neighbours 6 Co at 2.53 Å, 6 Ho at 2.97 Å
Volume 45.8 Å³ per formula unit, formation energy -15 kcal/mol
Same arrangement of atoms: HfV2, TmNi2, Mg2Eu, TbAl2

### Sr2MgTeO6
Space group C2/m (No. 12), 20 atoms in the conventional cell
Cell: a = 9.638 Å, b = 5.564 Å, c = 5.599 Å, β = 125.43 °
Sr ×4 at 0.7500 0.5000 0.7484; neighbours 12 O at 2.56–3.05 Å
Mg ×2 at 0.0000 0.0000 0.0000; neighbours 6 O at 2.05 Å
Te ×2 at 0.5000 0.0000 0.5000; neighbours 6 O at 1.91 Å
O ×4 at 0.7404 0.0000 0.7857; neighbours 1 Te at 1.91 Å, 1 Mg at 2.05 Å, 4 Sr at 2.56–3.05 Å
O ×8 at 0.9765 0.2587 0.7160; neighbours 1 Te at 1.91 Å, 1 Mg at 2.06 Å, 4 Sr at 2.65–2.93 Å
Volume 122.3 Å³ per formula unit, formation energy -613 kcal/mol

### NaYbAu2
Space group Fm-3m (No. 225), 16 atoms in the conventional cell
Cell: a = 7.021 Å
Na ×4 at 0.0000 0.5000 0.5000; neighbours 8 Au at 3.04 Å, 6 Yb at 3.51 Å
Yb ×4 at 0.0000 0.0000 0.5000; neighbours 8 Au at 3.04 Å, 6 Na at 3.51 Å
Au ×8 at 0.2500 0.2500 0.7500; neighbours 4 Yb at 3.04 Å, 4 Na at 3.04 Å
Volume 86.5 Å³ per formula unit, formation energy -41 kcal/mol
Same arrangement of atoms: Li2CdSb, Li2CaGe, OsBiSb2, MgPrHg2

### MgZn4Sn4O8
Space group P1 (No. 1), 17 atoms in the conventional cell
Cell: a = 3.276 Å, b = 8.805 Å, c = 9.850 Å, α = 79.49 °, β = 80.43 °, γ = 89.98 °
Mg ×1 at 0.6085 0.5516 0.2820; neighbours 1 O at 1.96 Å
Zn ×1 at 0.5641 0.9787 0.3642; neighbours 5 O at 1.93–2.25 Å
Zn ×1 at 0.3984 0.9783 0.6970; neighbours 4 O at 1.94–2.07 Å
Zn ×1 at 0.1866 0.8609 0.1289; neighbours 4 O at 1.99–2.23 Å
Zn ×1 at 0.8235 0.2166 0.8411; neighbours 3 O at 1.88–1.91 Å
Sn ×1 at 0.9942 0.2893 0.5047; neighbours 3 O at 2.12–2.22 Å
Sn ×1 at 0.1797 0.2400 0.1261; neighbours 3 O at 2.04–2.15 Å
Sn ×1 at 0.7925 0.6964 0.9139; neighbours 3 O at 2.07–2.14 Å
Sn ×1 at 0.9857 0.6854 0.5225; neighbours 3 O at 2.17–2.20 Å
O ×1 at 0.4587 0.8264 0.5757; neighbours 2 Zn at 1.94–2.24 Å, 2 Sn at 2.17 Å
O ×1 at 0.2875 0.2708 0.9132; neighbours 2 Zn at 1.88 Å, 1 Sn at 2.04 Å
O ×1 at 0.6896 0.7223 0.1215; neighbours 1 Mg at 1.96 Å, 2 Zn at 2.05 Å, 1 Sn at 2.07 Å
O ×1 at 0.5271 0.1670 0.4390; neighbours 1 Zn at 1.93 Å, 2 Sn at 2.12 Å
O ×1 at 0.9005 0.1016 0.6924; neighbours 3 Zn at 1.91–1.96 Å, 1 Sn at 2.22 Å
O ×1 at 0.6748 0.0802 0.1343; neighbours 2 Sn at 2.15 Å, 1 Zn at 2.25 Å
O ×1 at 0.0798 0.8661 0.3329; neighbours 3 Zn at 1.97–1.99 Å, 1 Sn at 2.20 Å
O ×1 at 0.2989 0.8547 0.9005; neighbours 2 Zn at 2.07–2.23 Å, 2 Sn at 2.14 Å
Volume 275.3 Å³ per formula unit, formation energy -550 kcal/mol

### Rb3ErO3
Space group C2/m (No. 12), 28 atoms in the conventional cell
Cell: a = 7.629 Å, b = 12.133 Å, c = 7.130 Å, β = 98.99 °
Rb ×4 at 0.0000 0.7973 0.5000; neighbours 6 O at 2.78–3.46 Å
Rb ×4 at 0.0000 0.7408 0.0000; neighbours 6 O at 2.85–3.47 Å
Rb ×4 at 0.8606 0.5000 0.6385; neighbours 5 O at 2.63–3.11 Å
Er ×4 at 0.6803 0.5000 0.1477; neighbours 4 O at 2.08–2.18 Å
O ×8 at 0.8096 0.6402 0.2681; neighbours 1 Er at 2.08 Å, 6 Rb at 2.78–3.18 Å
O ×4 at 0.6000 0.5000 0.8408; neighbours 2 Er at 2.15–2.18 Å, 5 Rb at 2.63–3.47 Å
Volume 163.0 Å³ per formula unit, formation energy -349 kcal/mol

### RbEr3O6
Space group P1 (No. 1), 10 atoms in the conventional cell
Cell: a = 3.521 Å, b = 3.649 Å, c = 20.614 Å, α = 86.91 °, β = 89.93 °, γ = 68.73 °
Rb ×1 at 0.1573 0.9574 0.8422; neighbours 4 O at 2.65–3.64 Å
Er ×1 at 0.7029 0.6046 0.6382; neighbours 3 O at 2.15–2.22 Å
Er ×1 at 0.1203 0.9398 0.1368; neighbours 9 O at 2.23–3.10 Å
Er ×1 at 0.4576 0.3653 0.9910; neighbours 9 O at 2.21–2.57 Å
O ×1 at 0.7627 0.5699 0.1843; neighbours 3 Er at 2.34–2.44 Å
O ×1 at 0.0528 0.9752 0.6222; neighbours 3 Er at 2.15–2.22 Å
O ×1 at 0.8458 0.7370 0.0427; neighbours 1 O at 1.47 Å, 5 Er at 2.38–3.10 Å
O ×1 at 0.0913 0.9657 0.0184; neighbours 1 O at 1.47 Å, 4 Er at 2.21–2.44 Å, 1 Rb at 3.64 Å
O ×1 at 0.8189 0.5505 0.9178; neighbours 2 Er at 2.21–2.57 Å, 3 Rb at 2.65–2.70 Å
O ×1 at 0.4902 0.3343 0.1062; neighbours 4 Er at 2.23–2.37 Å
Volume 246.4 Å³ per formula unit, formation energy -543 kcal/mol